# Relaxed crystal structures (calculated, from a machine-learned potential, ±1.2 kcal/mol per atom)

### Pr2Cu5Al5
Space group Pmmm (No. 47), 12 atoms in the conventional cell
Cell: a = 4.029 Å, b = 5.251 Å, c = 9.554 Å
Pr ×1 at 0.0000 0.0000 0.5000; neighbours 10 Al at 3.16–3.31 Å, 8 Cu at 3.37 Å, 2 Pr at 4.03 Å
Pr ×1 at 0.0000 0.5000 0.0000; neighbours 6 Al at 3.00–3.09 Å, 12 Cu at 3.31–3.40 Å, 2 Pr at 4.03 Å
Al ×2 at 0.0000 0.0000 0.8304; neighbours 6 Cu at 2.52–2.59 Å, 2 Al at 2.96 Å, 3 Pr at 3.09–3.16 Å
Al ×2 at 0.0000 0.5000 0.3137; neighbours 4 Cu at 2.49 Å, 4 Al at 2.69–2.96 Å, 3 Pr at 3.00–3.17 Å
Al ×1 at 0.5000 0.5000 0.5000; neighbours 4 Al at 2.69 Å, 4 Cu at 2.72 Å, 4 Pr at 3.31 Å
Cu ×1 at 0.5000 0.0000 0.0000; neighbours 4 Al at 2.59 Å, 4 Cu at 2.73 Å, 4 Pr at 3.31 Å
Cu ×4 at 0.5000 0.2471 0.7486; neighbours 5 Al at 2.49–2.72 Å, 3 Cu at 2.60–2.73 Å, 4 Pr at 3.37–3.40 Å
Volume 202.1 Å³ per formula unit, formation energy -99 kcal/mol

---

### Re2Cu2Al
Space group P4/mbm (No. 127), 10 atoms in the conventional cell
Cell: a = 5.852 Å, c = 3.905 Å
Al ×2 at 0.0000 0.0000 0.0000; neighbours 4 Cu at 2.27 Å, 8 Re at 2.93 Å
Cu ×4 at 0.8637 0.3637 0.0000; neighbours 5 Cu at 2.26–3.21 Å, 2 Al at 2.27 Å, 6 Re at 2.55–2.64 Å
Re ×4 at 0.6649 0.1649 0.5000; neighbours 6 Cu at 2.55–2.64 Å, 5 Re at 2.73–3.09 Å, 4 Al at 2.93 Å
Volume 66.9 Å³ per formula unit, formation energy 49 kcal/mol

---

### Rh2CuAl
Space group Cm (No. 8), 8 atoms in the conventional cell
Cell: a = 9.348 Å, b = 2.789 Å, c = 4.364 Å, β = 113.13 °
Al ×2 at 0.8742 0.0000 0.9320; neighbours 7 Rh at 2.58–2.60 Å, 3 Cu at 2.67–2.78 Å, 2 Al at 2.79 Å
Cu ×2 at 0.6241 0.0000 0.3168; neighbours 7 Rh at 2.56–2.60 Å, 3 Al at 2.67–2.78 Å, 2 Cu at 2.79 Å
Rh ×2 at 0.8751 0.5000 0.4299; neighbours 3 Cu at 2.56–2.60 Å, 4 Al at 2.58–2.60 Å, 6 Rh at 2.69–3.38 Å
Rh ×2 at 0.6265 0.5000 0.8212; neighbours 4 Cu at 2.58–2.60 Å, 3 Al at 2.58 Å, 6 Rh at 2.69–3.38 Å
Volume 52.3 Å³ per formula unit, formation energy -38 kcal/mol

---

### Rh2CuAl
Space group Fm-3m (No. 225), 16 atoms in the conventional cell
Cell: a = 5.907 Å
Al ×4 at 0.0000 0.5000 0.5000; neighbours 8 Rh at 2.56 Å, 6 Cu at 2.95 Å
Cu ×4 at 0.0000 0.5000 0.0000; neighbours 8 Rh at 2.56 Å, 6 Al at 2.95 Å
Rh ×8 at 0.2500 0.2500 0.7500; neighbours 4 Al at 2.56 Å, 4 Cu at 2.56 Å, 6 Rh at 2.95 Å
Volume 51.5 Å³ per formula unit, formation energy -49 kcal/mol
Same arrangement of atoms: MgEr2Os, HfZrFe2, Pd2AuZn, MgNi2Al

---

### RuCu2Al7
Space group P4/mnc (No. 128), 40 atoms in the conventional cell
Cell: a = 6.392 Å, c = 14.828 Å
Al ×8 at 0.1563 0.6563 0.2500; neighbours 2 Ru at 2.52 Å, 7 Al at 2.75–2.99 Å
Al ×4 at 0.0000 0.0000 0.1306; neighbours 1 Ru at 2.50 Å, 4 Cu at 2.65 Å, 8 Al at 2.99 Å
Al ×16 at 0.2023 0.4149 0.0977; neighbours 1 Ru at 2.50 Å, 3 Cu at 2.52–2.60 Å, 7 Al at 2.75–2.99 Å
Cu ×8 at 0.2686 0.0860 0.0000; neighbours 8 Al at 2.52–2.65 Å, 3 Cu at 2.55–3.16 Å
Ru ×4 at 0.0000 0.0000 0.2995; neighbours 9 Al at 2.50–2.52 Å
Volume 151.5 Å³ per formula unit, formation energy -77 kcal/mol
Same arrangement of atoms: CoCu2Al7, FeCu2Al7

---

### Cu3Al13S24
Space group Cm (No. 8), 80 atoms in the conventional cell
Cell: a = 11.999 Å, b = 6.992 Å, c = 17.074 Å, β = 90.34 °
Al ×4 at 0.0775 0.2554 0.8375; neighbours 6 S at 2.33–2.45 Å
Al ×4 at 0.7564 0.2520 0.5009; neighbours 6 S at 2.37–2.43 Å
Al ×4 at 0.9142 0.7503 0.1620; neighbours 6 S at 2.36–2.44 Å
Al ×2 at 0.6620 0.5000 0.6613; neighbours 6 S at 2.34–2.45 Å
Al ×2 at 0.3400 0.5000 0.3327; neighbours 6 S at 2.37–2.43 Å
Al ×2 at 0.8348 0.5000 0.8388; neighbours 6 S at 2.33–2.45 Å
Al ×2 at 0.1666 0.5000 0.1632; neighbours 6 S at 2.35–2.42 Å
Al ×2 at 0.3258 0.5000 0.7076; neighbours 4 S at 2.21–2.29 Å
Al ×2 at 0.9945 0.5000 0.3746; neighbours 4 S at 2.23–2.34 Å
Al ×2 at 0.6635 0.5000 0.0544; neighbours 4 S at 2.20–2.43 Å
Cu ×2 at 0.3300 0.5000 0.9558; neighbours 4 S at 2.24–2.28 Å
Cu ×2 at 0.0056 0.5000 0.6224; neighbours 4 S at 2.24–2.32 Å
Cu ×2 at 0.6658 0.5000 0.2930; neighbours 4 S at 2.19–2.30 Å
S ×2 at 0.1522 0.5000 0.9157; neighbours 1 Cu at 2.24 Å, 2 Al at 2.35 Å
S ×2 at 0.8246 0.5000 0.5839; neighbours 1 Cu at 2.26 Å, 3 Al at 2.36–2.38 Å
S ×2 at 0.4913 0.5000 0.2438; neighbours 1 Cu at 2.25 Å, 3 Al at 2.37–2.42 Å
S ×4 at 0.9188 0.2638 0.9155; neighbours 1 Cu at 2.24 Å, 2 Al at 2.33 Å
S ×4 at 0.0925 0.7619 0.5785; neighbours 1 Cu at 2.24 Å, 2 Al at 2.34–2.38 Å
S ×4 at 0.2551 0.2694 0.2477; neighbours 1 Cu at 2.30 Å, 3 Al at 2.39–2.42 Å
S ×2 at 0.9965 0.5000 0.7582; neighbours 1 Cu at 2.32 Å, 3 Al at 2.38 Å
S ×2 at 0.6826 0.5000 0.4211; neighbours 1 Cu at 2.19 Å, 2 Al at 2.37 Å
S ×2 at 0.3313 0.5000 0.0893; neighbours 1 Cu at 2.28 Å, 3 Al at 2.35 Å
S ×4 at 0.7404 0.2680 0.7542; neighbours 4 Al at 2.28–2.45 Å
S ×4 at 0.9177 0.7671 0.4203; neighbours 3 Al at 2.23–2.40 Å
S ×4 at 0.0760 0.2678 0.0841; neighbours 3 Al at 2.21–2.37 Å
S ×2 at 0.6633 0.5000 0.9121; neighbours 4 Al at 2.41–2.43 Å
S ×2 at 0.3355 0.5000 0.5783; neighbours 3 Al at 2.21–2.39 Å
S ×2 at 0.9991 0.5000 0.2416; neighbours 4 Al at 2.27–2.44 Å
S ×2 at 0.5064 0.5000 0.7525; neighbours 4 Al at 2.29–2.45 Å
S ×2 at 0.1792 0.5000 0.4189; neighbours 4 Al at 2.34–2.43 Å
S ×2 at 0.8425 0.5000 0.0841; neighbours 3 Al at 2.20–2.36 Å
Volume 716.2 Å³ per formula unit, formation energy -915 kcal/mol

---

### CuAlS2
Space group R3m (No. 160), 12 atoms in the conventional cell
Cell: a = 3.528 Å, c = 18.284 Å
Al ×3 at 0.0000 0.0000 0.0020; neighbours 6 S at 2.36–2.50 Å
Cu ×3 at 0.6667 0.3333 0.1885; neighbours 4 S at 2.22–2.38 Å
S ×3 at 0.6667 0.3333 0.0669; neighbours 1 Cu at 2.22 Å, 3 Al at 2.36 Å
S ×3 at 0.0000 0.0000 0.2564; neighbours 3 Cu at 2.38 Å, 3 Al at 2.50 Å
Volume 65.7 Å³ per formula unit, formation energy -87 kcal/mol
Same arrangement of atoms: AgYS2

---

### CuAl5S8
Space group F-43m (No. 216), 56 atoms in the conventional cell
Cell: a = 9.911 Å
Al ×16 at 0.8816 0.1184 0.6184; neighbours 6 S at 2.34–2.47 Å
Al ×4 at 0.5000 0.0000 0.5000; neighbours 4 S at 2.29 Å
Cu ×4 at 0.7500 0.2500 0.2500; neighbours 4 S at 2.27 Å
S ×16 at 0.8822 0.3822 0.1178; neighbours 1 Cu at 2.27 Å, 3 Al at 2.34 Å
S ×16 at 0.1334 0.3666 0.3666; neighbours 4 Al at 2.29–2.47 Å
Volume 243.3 Å³ per formula unit, formation energy -407 kcal/mol

* * *

# Relaxed crystal structure (±0.05 eV per atom)

LiCu2Al
Space group Fm-3m (No. 225), 16 atoms in the conventional cell
Cell: a = 5.865 Å
Li ×4 at 0.0000 0.0000 0.0000
Al ×4 at 0.5000 0.5000 0.5000
Cu ×8 at 0.2500 0.7500 0.2500
Volume 50.4 Å³ per formula unit, formation energy -0.79 eV per formula unit
Same arrangement of atoms: WMn2Ga, TiPt2Zn, Sc2MnSn, ScPt2Al

* * *

# Mixtures of solids and their lowest-energy products at 0 K

AlF3 + Bi: no products of lower energy found

PdF4 + CaF2 -> CaPdF6
Formation energies (kJ/mol): PdF4 -547; CaF2 -1233; CaPdF6 -1843.
ΔE = 1×(-1843) − 1×(-547) − 1×(-1233) = -63 ± 6 kJ/mol

AuCl3 + Er -> Au + ErCl3
Formation energies (kJ/mol): AuCl3 -121; Er 0; Au 0; ErCl3 -970.
ΔE = 1×(0) + 1×(-970) − 1×(-121) − 1×(0) = -849 ± 10 kJ/mol

EuBr2 + Mg: no products of lower energy found

MoTe2 + Ag2Te: no products of lower energy found

Pr2S3 + RuS2: no products of lower energy found

* * *

# AlFe3F15 polymorphs (±3 kcal/mol)

a) P1, 263.3 Å³ per formula unit, relative energy 15.3 kcal/mol
   Al: 4 F at 1.67–1.69 Å
   Fe: 6 to 7 F at 1.70–2.19 Å
   F: 0 to 2 Fe at 1.70–2.19 Å, 0 to 1 Al at 1.67–1.69 Å

b) P2_1, 248.5 Å³ per formula unit, relative energy 0.0 kcal/mol
   Al: 5 F at 1.71–1.83 Å
   Fe: 6 F at 1.69–2.01 Å
   F: 0 to 1 Al at 1.71–1.83 Å, 0 to 2 Fe at 1.69–2.01 Å

* * *

# Relaxed crystal structures (±0.03 eV/atom)

Hg2AlO2F5
Space group Fmmm (No. 69), 80 atoms in the conventional cell
Cell: a = 7.185 Å, b = 10.845 Å, c = 14.316 Å
Al ×8 at 0.2500 0.7500 0.2500; neighbours 6 F at 1.79 Å
Hg ×8 at 0.7500 0.7500 0.0000; neighbours 2 O at 2.10 Å, 4 F at 2.62 Å
Hg ×8 at 0.5000 0.5000 0.1209; neighbours 4 F at 2.34 Å, 3 O at 2.37–2.59 Å
O ×8 at 0.5000 0.6499 0.0000; neighbours 4 Hg at 2.10–2.37 Å
O ×8 at 0.0000 0.5000 0.8020; neighbours 1 Hg at 2.59 Å
F ×8 at 0.0000 0.7500 0.7500; neighbours 2 Al at 1.80 Å
F ×32 at 0.2583 0.6346 0.1609; neighbours 1 Al at 1.79 Å, 2 Hg at 2.34–2.62 Å
Volume 139.5 Å³ per formula unit, formation energy -1.847 eV/atom

---

Hg2AlO2F5
Space group I4cm (No. 108), 40 atoms in the conventional cell
Cell: a = 7.672 Å, c = 8.409 Å
Al ×4 at 0.0000 0.0000 0.2721; neighbours 5 F at 1.75–1.79 Å
Hg ×8 at 0.1709 0.6709 0.5106; neighbours 3 O at 2.16–2.33 Å, 2 F at 2.51 Å
O ×8 at 0.3697 0.8697 0.4980; neighbours 3 Hg at 2.16–2.33 Å
F ×4 at 0.0000 0.0000 0.4847; neighbours 1 Al at 1.79 Å
F ×16 at 0.2265 0.0010 0.2464; neighbours 1 Al at 1.75 Å, 1 Hg at 2.51 Å
Volume 123.7 Å³ per formula unit, formation energy -1.768 eV/atom

---

Rb2AlInF6
Space group Fm-3m (No. 225), 40 atoms in the conventional cell
Cell: a = 8.787 Å
Rb ×8 at 0.2500 0.7500 0.2500; neighbours 12 F at 3.13 Å
Al ×4 at 0.5000 0.5000 0.5000; neighbours 6 F at 1.81 Å
In ×4 at 0.5000 0.5000 0.0000; neighbours 6 F at 2.59 Å
F ×24 at 0.0000 0.0000 0.7057; neighbours 1 Al at 1.81 Å, 1 In at 2.59 Å, 4 Rb at 3.13 Å
Volume 169.6 Å³ per formula unit, formation energy -3.142 eV/atom
Same arrangement of atoms: Cs2KCrF6, CsRb2YF6

---

KAlF4
Space group Pnma (No. 62), 48 atoms in the conventional cell
Cell: a = 8.225 Å, b = 7.223 Å, c = 11.791 Å
K ×4 at 0.5702 0.7500 0.1037; neighbours 9 F at 2.70–3.42 Å
K ×4 at 0.6300 0.7500 0.7475; neighbours 10 F at 2.74–2.90 Å
Al ×8 at 0.1309 0.9972 0.0831; neighbours 6 F at 1.73–1.87 Å
F ×8 at 0.0960 0.0075 0.9281; neighbours 2 Al at 1.85–1.87 Å, 2 K at 2.80–3.28 Å
F ×8 at 0.1202 0.0004 0.2305; neighbours 1 Al at 1.74 Å, 3 K at 2.70–2.75 Å
F ×8 at 0.3402 0.0169 0.0698; neighbours 1 Al at 1.73 Å, 3 K at 2.73–2.75 Å
F ×4 at 0.1127 0.2500 0.0841; neighbours 2 Al at 1.83 Å, 3 K at 2.77–3.42 Å
F ×4 at 0.1370 0.7500 0.0755; neighbours 2 Al at 1.79 Å
Volume 87.6 Å³ per formula unit, formation energy -3.682 eV/atom

---

K3AlF6
Space group Fm-3m (No. 225), 40 atoms in the conventional cell
Cell: a = 8.499 Å
K ×8 at 0.7500 0.7500 0.7500; neighbours 12 F at 3.02 Å
K ×4 at 0.0000 0.0000 0.0000; neighbours 6 F at 2.45 Å
Al ×4 at 0.0000 0.0000 0.5000; neighbours 6 F at 1.80 Å
F ×24 at 0.5000 0.5000 0.7117; neighbours 1 Al at 1.80 Å, 5 K at 2.45–3.02 Å
Volume 153.5 Å³ per formula unit, formation energy -3.450 eV/atom
Same arrangement of atoms: Rb3GaI6, Rb3InF6, K3ScF6, Cs3ScCl6

---

K3AlF6
Space group P-1 (No. 2), 50 atoms in the conventional cell
Cell: a = 8.462 Å, b = 10.252 Å, c = 10.265 Å, α = 80.91 °, β = 65.97 °, γ = 65.78 °
K ×2 at 0.2526 0.5007 0.5053; neighbours 12 F at 2.65–3.37 Å
K ×2 at 0.3976 0.6784 0.1105; neighbours 9 F at 2.58–3.32 Å
K ×2 at 0.1541 0.3134 0.8978; neighbours 11 F at 2.70–3.34 Å
K ×2 at 0.5012 0.8914 0.6664; neighbours 10 F at 2.60–3.24 Å
K ×2 at 0.0542 0.1046 0.3146; neighbours 11 F at 2.65–3.28 Å
K ×1 at 0.5000 0.0000 0.0000; neighbours 6 F at 2.44–2.53 Å
K ×2 at 0.7244 0.3502 0.1759; neighbours 7 F at 2.49–2.82 Å
K ×2 at 0.9225 0.8181 0.3494; neighbours 7 F at 2.49–2.81 Å
Al ×1 at 0.0000 0.0000 0.0000; neighbours 6 F at 1.80–1.82 Å
Al ×2 at 0.1930 0.3970 0.2086; neighbours 6 F at 1.78–1.82 Å
Al ×2 at 0.4068 0.7925 0.3977; neighbours 6 F at 1.78–1.82 Å
F ×2 at 0.0958 0.8187 0.0618; neighbours 1 Al at 1.82 Å, 4 K at 2.58–2.82 Å
F ×2 at 0.1489 0.9414 0.8163; neighbours 1 Al at 1.82 Å, 4 K at 2.60–2.78 Å
F ×2 at 0.1750 0.0450 0.0176; neighbours 1 Al at 1.80 Å, 3 K at 2.53–2.87 Å
F ×2 at 0.3709 0.2294 0.1257; neighbours 1 Al at 1.80 Å, 5 K at 2.47–3.34 Å
F ×2 at 0.4247 0.8798 0.2293; neighbours 1 Al at 1.80 Å, 5 K at 2.44–3.10 Å
F ×2 at 0.1506 0.3101 0.3813; neighbours 1 Al at 1.82 Å, 5 K at 2.71–3.04 Å
F ×2 at 0.5619 0.6225 0.3042; neighbours 1 Al at 1.82 Å, 5 K at 2.70–3.18 Å
F ×2 at 0.0182 0.5639 0.2894; neighbours 1 Al at 1.78 Å, 4 K at 2.49–3.37 Å
F ×2 at 0.3895 0.7055 0.5649; neighbours 1 Al at 1.78 Å, 5 K at 2.49–3.22 Å
F ×2 at 0.2371 0.4784 0.0328; neighbours 1 Al at 1.82 Å, 5 K at 2.55–3.22 Å
F ×2 at 0.2521 0.9653 0.4857; neighbours 1 Al at 1.82 Å, 5 K at 2.54–3.14 Å
F ×2 at 0.3729 0.4370 0.2260; neighbours 1 Al at 1.81 Å, 5 K at 2.57–3.32 Å
F ×2 at 0.9833 0.6450 0.8133; neighbours 1 Al at 1.82 Å, 5 K at 2.54–3.23 Å
F ×2 at 0.6057 0.8241 0.3901; neighbours 1 Al at 1.81 Å, 5 K at 2.52–3.21 Å
F ×2 at 0.7944 0.2333 0.5964; neighbours 1 Al at 1.80 Å, 5 K at 2.51–3.28 Å
Volume 148.3 Å³ per formula unit, formation energy -3.472 eV/atom

---

KAlF4
Space group P2_1/m (No. 11), 24 atoms in the conventional cell
Cell: a = 6.376 Å, b = 7.205 Å, c = 7.319 Å, β = 106.94 °
K ×2 at 0.4620 0.2500 0.8664; neighbours 7 F at 2.60–2.96 Å
K ×2 at 0.4505 0.2500 0.3647; neighbours 9 F at 2.61–3.19 Å
Al ×2 at 0.0000 0.5000 0.0000; neighbours 6 F at 1.75–1.84 Å
Al ×2 at 0.0000 0.0000 0.5000; neighbours 6 F at 1.75–1.84 Å
F ×2 at 0.9517 0.2500 0.5088; neighbours 2 Al at 1.83 Å, 1 K at 3.06 Å
F ×4 at 0.2829 0.0395 0.0674; neighbours 1 Al at 1.75 Å, 3 K at 2.60 Å
F ×4 at 0.2843 0.4644 0.5762; neighbours 1 Al at 1.75 Å, 3 K at 2.60–2.62 Å
F ×4 at 0.9971 0.5222 0.7493; neighbours 2 Al at 1.84 Å, 1 K at 3.19 Å
F ×2 at 0.0537 0.7500 0.0341; neighbours 2 Al at 1.84 Å, 1 K at 2.96 Å
Volume 80.4 Å³ per formula unit, formation energy -3.696 eV/atom

---

KAlF4
Space group P4/mbm (No. 127), 12 atoms in the conventional cell
Cell: a = 4.997 Å, c = 6.144 Å
K ×2 at 0.5000 0.0000 0.5000; neighbours 12 F at 2.82–3.37 Å
Al ×2 at 0.5000 0.5000 0.0000; neighbours 6 F at 1.76–1.81 Å
F ×4 at 0.6945 0.1945 0.0000; neighbours 2 Al at 1.81 Å, 2 K at 3.37 Å
F ×4 at 0.0000 0.0000 0.2867; neighbours 1 Al at 1.76 Å, 4 K at 2.82 Å
Volume 76.7 Å³ per formula unit, formation energy -3.689 eV/atom
Same arrangement of atoms: RbFeF4, RbAlF4

* * *

# Solid-state reactions, energies at 0 K

AlF3 + EuF2 -> EuAlF5   -4 ± 1.2 kcal/mol
Al2O3 + 2 Ce2O3 -> Ce4Al2O9   -17 ± 6 kcal/mol
5 Si3N4 + 2 Mn3N2 -> 3 Mn2Si5N8   37 ± 30 kcal/mol
KBr + 5 HgBr2 -> KHg5Br11   1 ± 3 kcal/mol